## Crystal structures (calculated, ±5 kJ/mol per atom)

Sn7S2O20
Space group P2_12_12_1 (No. 19), 116 atoms in the conventional cell
Cell: a = 10.228 Å, b = 11.760 Å, c = 14.657 Å
Sn ×4 at 0.7175 0.4187 0.8943; neighbours 6 O at 1.95–2.28 Å
Sn ×4 at 0.2821 0.5819 0.1056; neighbours 6 O at 1.94–2.29 Å
Sn ×4 at 0.5266 0.0461 0.7591; neighbours 5 O at 1.89–2.20 Å
Sn ×4 at 0.4742 0.9527 0.2406; neighbours 5 O at 1.90–2.20 Å
Sn ×4 at 0.3960 0.2376 0.9370; neighbours 4 O at 1.89–2.05 Å
Sn ×4 at 0.6043 0.7606 0.0628; neighbours 4 O at 1.89–2.04 Å
Sn ×4 at 0.4993 0.9995 0.4999; neighbours 6 O at 1.94–2.15 Å
S ×4 at 0.6460 0.2972 0.6982; neighbours 4 O at 1.46–1.49 Å
S ×4 at 0.3536 0.7026 0.3019; neighbours 4 O at 1.46–1.49 Å
O ×4 at 0.5477 0.3854 0.6850; neighbours 1 S at 1.46 Å, 1 Sn at 2.20 Å
O ×4 at 0.4510 0.6136 0.3151; neighbours 1 S at 1.46 Å, 1 Sn at 2.20 Å
O ×4 at 0.7568 0.3246 0.6363; neighbours 1 S at 1.49 Å, 1 Sn at 2.04 Å
O ×4 at 0.2421 0.6757 0.3634; neighbours 1 S at 1.49 Å, 1 Sn at 2.05 Å
O ×4 at 0.5933 0.1850 0.6745; neighbours 1 S at 1.47 Å, 1 Sn at 2.16 Å
O ×4 at 0.4070 0.8144 0.3259; neighbours 1 S at 1.47 Å, 1 Sn at 2.16 Å
O ×4 at 0.6905 0.2913 0.7935; neighbours 1 S at 1.47 Å, 1 Sn at 2.12 Å
O ×4 at 0.3097 0.7091 0.2065; neighbours 1 S at 1.47 Å, 1 Sn at 2.12 Å
O ×4 at 0.6886 0.5202 0.0014; neighbours 2 Sn at 1.94–1.99 Å
O ×4 at 0.3095 0.4803 0.9985; neighbours 2 Sn at 1.97–1.99 Å
O ×4 at 0.4185 0.1306 0.8406; neighbours 2 Sn at 1.91 Å
O ×4 at 0.5822 0.8666 0.1602; neighbours 2 Sn at 1.91 Å
O ×4 at 0.8036 0.5117 0.8015; neighbours 2 Sn at 1.90–1.95 Å
O ×4 at 0.1971 0.4890 0.1991; neighbours 2 Sn at 1.89–1.96 Å
O ×4 at 0.0464 0.3308 0.5336; neighbours 3 Sn at 1.93–2.29 Å
O ×4 at 0.9525 0.6697 0.4660; neighbours 3 Sn at 1.94–2.28 Å
O ×4 at 0.8429 0.1882 0.4463; neighbours 2 Sn at 1.89–1.94 Å
O ×4 at 0.1562 0.8114 0.5542; neighbours 2 Sn at 1.89–1.96 Å
O ×4 at 0.4599 0.9944 0.6442; neighbours 3 Sn at 1.92–2.15 Å
O ×4 at 0.5389 0.0058 0.3557; neighbours 3 Sn at 1.92–2.15 Å
Volume 440.8 Å³ per formula unit, formation energy -4328 kJ/mol

Gd2Zn17
Space group P6_3/mmc (No. 194), 38 atoms in the conventional cell
Cell: a = 8.943 Å, c = 8.739 Å
Gd ×2 at 0.0000 0.0000 0.7500; neighbours 18 Zn at 3.13–3.45 Å, 2 Gd at 4.37 Å
Gd ×2 at 0.3333 0.6667 0.2500; neighbours 20 Zn at 3.07–3.38 Å
Zn ×4 at 0.3333 0.6667 0.8986; neighbours 13 Zn at 2.60–2.95 Å, 1 Gd at 3.07 Å
Zn ×6 at 0.5000 0.5000 0.0000; neighbours 10 Zn at 2.59–2.73 Å, 2 Gd at 3.38 Å
Zn ×12 at 0.3292 0.3679 0.7500; neighbours 10 Zn at 2.59–2.95 Å, 2 Gd at 3.13–3.18 Å
Zn ×12 at 0.1622 0.8378 0.0203; neighbours 9 Zn at 2.54–2.86 Å, 3 Gd at 3.22–3.45 Å
Volume 302.7 Å³ per formula unit, formation energy -468 kJ/mol
Same arrangement of atoms: Pu2Zn17, Th2Zn17, Ce2Cd17

NaPr2OsO6
Space group P2_1/c (No. 14), 20 atoms in the conventional cell
Cell: a = 5.507 Å, b = 5.917 Å, c = 9.555 Å, β = 124.24 °
Na ×2 at 0.0000 0.5000 0.0000; neighbours 6 O at 2.24–2.31 Å
Pr ×4 at 0.7728 0.4288 0.2527; neighbours 8 O at 2.33–2.88 Å
Os ×2 at 0.5000 0.0000 0.0000; neighbours 6 O at 1.96 Å
O ×4 at 0.7320 0.7180 0.0677; neighbours 1 Os at 1.98 Å, 1 Na at 2.31 Å, 3 Pr at 2.38–2.88 Å
O ×4 at 0.6141 0.0508 0.2325; neighbours 1 Os at 1.96 Å, 1 Na at 2.24 Å, 2 Pr at 2.33–2.37 Å
O ×4 at 0.8456 0.3268 0.5519; neighbours 1 Os at 1.96 Å, 1 Na at 2.28 Å, 3 Pr at 2.36–2.72 Å
Volume 128.7 Å³ per formula unit, formation energy -2527 kJ/mol